# Crystal structures of Mn5Fe5Si6 (computed, ±10 kJ/mol)

a) Amm2, 192.2 Å³ per formula unit, energy above the lowest 0.0 kJ/mol; a = 4.720 Å, b = 11.764 Å, c = 6.923 Å
   Mn: 5 Si at 2.38–2.63 Å, 4 to 6 Mn at 2.71–2.87 Å, 4 to 6 Fe at 2.88–3.00 Å
   Fe: 3 to 4 Fe at 2.36–2.89 Å, 5 to 6 Si at 2.34–2.58 Å, 5 to 6 Mn at 2.88–3.00 Å
   Si: 4 to 6 Fe at 2.34–2.58 Å, 3 to 5 Mn at 2.38–2.63 Å

b) Amm2, 189.9 Å³ per formula unit, energy above the lowest 101.0 kJ/mol; a = 4.748 Å, b = 11.906 Å, c = 6.720 Å
   Mn: 5 to 6 Si at 2.39–2.63 Å, 5 to 6 Fe at 2.77–2.92 Å, 3 to 4 Mn at 2.37–2.94 Å
   Fe: 5 Si at 2.32–2.60 Å, 4 to 6 Mn at 2.77–2.92 Å, 4 to 6 Fe at 2.83–2.99 Å
   Si: 3 to 5 Fe at 2.32–2.60 Å, 4 to 6 Mn at 2.39–2.63 Å

---

# Crystal structures of Mn5Ge2 (±5 kJ/mol)

A) Ibam, 97.7 Å³ per formula unit, relative energy 0.0 kJ/mol
   Mn: 4 Ge at 2.50–2.67 Å, 8 to 11 Mn at 2.63–3.44 Å
   Ge: 10 Mn at 2.50–2.67 Å
B) P6_3cm, 97.9 Å³ per formula unit, relative energy 6.6 kJ/mol
   Mn: 4 to 5 Ge at 2.43–3.29 Å, 8 to 10 Mn at 2.63–3.19 Å
   Ge: 10 to 11 Mn at 2.43–3.29 Å

---

# Crystal structures of Mn5H8SO12 (±4 kcal/mol)

a) P-1, 259.5 Å³ per formula unit, relative energy 136.4 kcal/mol; a = 6.764 Å, b = 9.114 Å, c = 9.501 Å, α = 67.1 °, β = 83.3 °, γ = 74.2 °
   Mn: 4 to 6 O at 1.83–2.52 Å, 0 to 2 Mn at 2.71–2.79 Å, 0 to 1 H at 1.54 Å
   H: 0 to 1 Mn at 1.54 Å, 0 to 1 O at 0.96–1.01 Å
   S: 4 O at 1.47–1.49 Å
   O: 1 to 3 Mn at 1.83–2.52 Å, 0 to 1 H at 0.96–1.01 Å, 0 to 1 S at 1.47–1.49 Å

b) P-1, 255.0 Å³ per formula unit, relative energy 0.0 kcal/mol; a = 7.534 Å, b = 8.476 Å, c = 8.499 Å, α = 98.3 °, β = 101.4 °, γ = 102.2 °
   Mn: 6 O at 2.09–2.56 Å
   H: 1 O at 0.96 Å
   S: 4 O at 1.47–1.50 Å
   O: 0 to 1 H at 0.96 Å, 0 to 3 Mn at 2.09–2.56 Å, 0 to 1 S at 1.47–1.50 Å

c) P1, 254.6 Å³ per formula unit, relative energy 224.6 kcal/mol; a = 7.386 Å, b = 8.399 Å, c = 8.914 Å, α = 102.4 °, β = 108.1 °, γ = 92.9 °
   Mn: 0 to 2 H at 1.53–1.88 Å, 4 to 6 O at 1.84–2.41 Å, 0 to 1 Mn at 2.77–2.79 Å
   H: 0 to 2 Mn at 1.53–1.88 Å, 0 to 1 O at 0.97 Å, 0 to 1 H at 0.74 Å
   S: 4 O at 1.45–1.51 Å
   O: 0 to 3 Mn at 1.84–2.41 Å, 0 to 1 O at 1.46 Å, 0 to 1 H at 0.97 Å, 0 to 1 S at 1.45–1.51 Å